Relaxed crystal structure (calculated, ±0.7 kcal/mol per atom)

Ba2ZnGe2S6O
Space group P-42_1m (No. 113), 24 atoms in the conventional cell
Cell: a = 9.577 Å, c = 6.409 Å
Ba ×4 at 0.3404 0.1596 0.5015
Zn ×2 at 0.5000 0.5000 0.0000
Ge ×4 at 0.1251 0.3749 0.9291
S ×8 at 0.4376 0.6792 0.2299
S ×4 at 0.8655 0.6345 0.2632
O ×2 at 0.0000 0.5000 0.8200
Volume 294.0 Å³ per formula unit, formation energy -423 kcal/mol
Same arrangement of atoms: Sr2ZnGe2S6O